Relaxed crystal structures (computed, ±5 kJ/mol per atom)

Hf2Nb2Si3S3O24
Space group P1 (No. 1), 102 atoms in the conventional cell
Cell: a = 8.802 Å, b = 8.817 Å, c = 22.368 Å, α = 89.26 °, β = 89.07 °, γ = 60.23 °
Hf: neighbours 6 O at 1.90–2.31 Å
Nb: neighbours 6 O at 1.80–2.31 Å
Si: neighbours 4 O at 1.56–1.71 Å
S: neighbours 4 O at 1.43–1.51 Å
O: neighbours 0 to 1 S at 1.43–1.51 Å, 0 to 1 Hf at 1.90–2.31 Å, 0 to 1 Si at 1.56–1.71 Å, 0 to 1 Nb at 1.80–2.31 Å
Volume 502.2 Å³ per formula unit, formation energy -8463 kJ/mol

SrHfSnNbO6
Space group F-43m (No. 216), 40 atoms in the conventional cell
Cell: a = 8.125 Å
Sr ×4 at 0.2500 0.7500 0.7500; neighbours 12 O at 2.87 Å
Hf ×4 at 0.0000 0.5000 0.0000; neighbours 6 O at 2.06 Å
Nb ×4 at 0.0000 0.5000 0.5000; neighbours 6 O at 2.00 Å
Sn ×4 at 0.7500 0.7500 0.7500; neighbours 12 O at 2.87 Å
O ×24 at 0.2463 0.5000 0.5000; neighbours 1 Nb at 2.00 Å, 1 Hf at 2.06 Å, 2 Sr at 2.87 Å, 2 Sn at 2.87 Å
Volume 134.1 Å³ per formula unit, formation energy -2723 kJ/mol

Sr2HfNbO6
Space group Fm-3m (No. 225), 40 atoms in the conventional cell
Cell: a = 8.125 Å
Sr ×8 at 0.7500 0.7500 0.7500; neighbours 12 O at 2.87 Å
Hf ×4 at 0.0000 0.5000 0.0000; neighbours 6 O at 2.06 Å
Nb ×4 at 0.0000 0.5000 0.5000; neighbours 6 O at 2.01 Å
O ×24 at 0.7530 0.5000 0.5000; neighbours 1 Nb at 2.01 Å, 1 Hf at 2.06 Å, 4 Sr at 2.87 Å
Volume 134.1 Å³ per formula unit, formation energy -3234 kJ/mol

HfNbP
Space group Pnma (No. 62), 12 atoms in the conventional cell
Cell: a = 6.814 Å, b = 3.514 Å, c = 8.275 Å
Hf ×4 at 0.0328 0.7500 0.6675; neighbours 5 P at 2.68–3.02 Å, 6 Nb at 2.97–3.33 Å, 6 Hf at 3.31–3.67 Å
Nb ×4 at 0.8587 0.2500 0.9404; neighbours 4 P at 2.52–2.67 Å, 4 Nb at 2.79–3.51 Å, 6 Hf at 2.97–3.33 Å
P ×4 at 0.2635 0.7500 0.3553; neighbours 4 Nb at 2.52–2.67 Å, 5 Hf at 2.68–3.02 Å
Volume 49.5 Å³ per formula unit, formation energy -333 kJ/mol